# Crystal structures of Li3Fe2VO6 (computed, machine-learned potential, ±7 meV/atom)

A) C2/m, 106.7 Å³ per formula unit, energy above the lowest 0 meV/atom
   Li: 6 O at 2.13 Å
   Li: 6 O at 2.12–2.13 Å
   V: 6 O at 2.01 Å
   Fe: 6 O at 2.02–2.03 Å
   O: 1 V at 2.01 Å, 2 Fe at 2.02 Å, 3 Li at 2.13 Å
   O: 3 Fe at 2.02 Å, 3 Li at 2.12 Å
   O: 2 V at 2.01 Å, 1 Fe at 2.03 Å, 3 Li at 2.13 Å
B) Cmc2_1, 115.7 Å³ per formula unit, energy above the lowest 35 meV/atom
   Li: 4 O at 1.85–2.01 Å
   Li: 4 O at 1.85–2.01 Å
   V: 6 O at 1.97–2.06 Å
   Fe: 6 O at 1.97–2.10 Å
   O: 3 Li at 2.01 Å, 1 V at 2.05 Å, 2 Fe at 2.10 Å
   O: 1 Li at 1.85 Å, 2 Fe at 1.97 Å, 1 V at 1.97 Å
   O: 1 Li at 1.85 Å, 2 Fe at 1.97 Å, 1 V at 1.97 Å
   O: 3 Li at 1.99–2.01 Å, 1 V at 2.06 Å, 2 Fe at 2.10 Å